Crystal structures (computed, ±0.04 eV/atom)

PaO3
Space group I4/mmm (No. 139), 8 atoms in the conventional cell
Cell: a = 3.657 Å, c = 6.119 Å
Pa ×2 at 0.5000 0.5000 0.5000; neighbours 14 O at 2.38–3.06 Å
O ×4 at 0.5000 0.0000 0.7500; neighbours 4 Pa at 2.38 Å
O ×2 at 0.0000 0.0000 0.5000; neighbours 6 Pa at 2.59–3.06 Å
Volume 40.9 Å³ per formula unit, formation energy −2.847 eV/atom

Pa3O
Space group P-1 (No. 2), 8 atoms in the conventional cell
Cell: a = 3.413 Å, b = 6.847 Å, c = 7.530 Å, α = 101.82 °, β = 102.17 °, γ = 94.92 °
Pa ×2 at 0.1318 0.8258 0.3278; neighbours 3 O at 2.42–2.48 Å, 14 Pa at 3.22–4.73 Å
Pa ×2 at 0.7947 0.6570 0.6673; neighbours 2 O at 2.43–2.47 Å, 15 Pa at 3.15–4.78 Å
Pa ×1 at 0.5000 0.0000 0.0000; neighbours 2 O at 2.40 Å, 14 Pa at 3.37–4.62 Å
Pa ×1 at 0.5000 0.5000 0.0000; neighbours 16 Pa at 3.22–4.78 Å
O ×2 at 0.3306 0.9139 0.6652; neighbours 6 Pa at 2.40–2.48 Å
Volume 83.4 Å³ per formula unit, formation energy −1.209 eV/atom

PaO2
Space group Fm-3m (No. 225), 12 atoms in the conventional cell
Cell: a = 5.459 Å
Pa ×4 at 0.0000 0.0000 0.5000; neighbours 8 O at 2.36 Å
O ×8 at 0.7500 0.7500 0.7500; neighbours 4 Pa at 2.36 Å
Volume 40.7 Å³ per formula unit, formation energy −3.887 eV/atom
Same arrangement of atoms: MgH2, CaF2, BaF2, PrH2

PrPaO4
Space group I4_1/amd (No. 141), 24 atoms in the conventional cell, origin choice 2
Cell: a = 5.468 Å, c = 10.789 Å
Pr ×4 at 0.5000 0.7500 0.8750; neighbours 8 O at 2.42 Å
Pa ×4 at 0.0000 0.2500 0.8750; neighbours 8 O at 2.30 Å
O ×16 at 0.2500 0.5191 0.2500; neighbours 2 Pa at 2.30 Å, 2 Pr at 2.42 Å
Volume 80.7 Å³ per formula unit, formation energy −4.026 eV/atom
Same arrangement of atoms: CePaO4, NaErF4, GdPaO4, YUO4

PrPaO4
Space group P4/mmm (No. 123), 6 atoms in the conventional cell
Cell: a = 3.821 Å, c = 5.519 Å
Pr ×1 at 0.5000 0.5000 0.0000; neighbours 8 O at 2.42 Å
Pa ×1 at 0.0000 0.0000 0.5000; neighbours 8 O at 2.30 Å
O ×4 at 0.0000 0.5000 0.7315; neighbours 2 Pa at 2.30 Å, 2 Pr at 2.42 Å
Volume 80.6 Å³ per formula unit, formation energy −4.023 eV/atom
Same arrangement of atoms: TmPaO4, YbPaO4, DyPaO4, LuPaO4

PuPaO4
Space group I4_1/amd (No. 141), 24 atoms in the conventional cell, origin choice 2
Cell: a = 5.446 Å, c = 10.782 Å
Pu ×4 at 0.5000 0.7500 0.3750; neighbours 8 O at 2.40 Å
Pa ×4 at 0.5000 0.7500 0.8750; neighbours 8 O at 2.30 Å
O ×16 at 0.7500 0.4840 0.2500; neighbours 2 Pa at 2.30 Å, 2 Pu at 2.40 Å
Volume 79.9 Å³ per formula unit, formation energy −3.913 eV/atom
Same arrangement of atoms: EuPaO4, SmPaO4, ErPaO4, PmPaO4

Pa2Rh2O5
Space group Pm (No. 6), 9 atoms in the conventional cell
Cell: a = 3.958 Å, b = 6.770 Å, c = 4.425 Å, β = 98.60 °
Pa ×1 at 0.1900 0.5000 0.2160; neighbours 4 O at 2.16–2.24 Å
Pa ×1 at 0.4728 0.0000 0.1319; neighbours 8 O at 2.24–2.45 Å
Rh ×2 at 0.7235 0.6997 0.5909; neighbours 3 O at 2.01–2.11 Å
O ×2 at 0.4099 0.6925 0.9096; neighbours 1 Rh at 2.01 Å, 2 Pa at 2.16–2.30 Å
O ×1 at 0.5973 0.0000 0.6436; neighbours 2 Rh at 2.11 Å, 2 Pa at 2.24–2.29 Å
O ×2 at 0.9886 0.8071 0.2544; neighbours 1 Rh at 2.08 Å, 3 Pa at 2.24–2.45 Å
Volume 117.2 Å³ per formula unit, formation energy −2.413 eV/atom

ScPaO4
Space group I4_1/amd (No. 141), 24 atoms in the conventional cell, origin choice 2
Cell: a = 5.188 Å, c = 10.452 Å
Sc ×4 at 0.5000 0.7500 0.3750; neighbours 8 O at 2.24 Å
Pa ×4 at 0.0000 0.2500 0.3750; neighbours 8 O at 2.26 Å
O ×16 at 0.2473 0.5000 0.0000; neighbours 2 Sc at 2.24 Å, 2 Pa at 2.26 Å
Volume 70.3 Å³ per formula unit, formation energy −3.972 eV/atom
Same arrangement of atoms: YPaO4, NaHoF4, ErPaO4, EuPaO4